## Crystal structures (calculated, ±0.03 eV/atom)

Li3Cu4NbO8
Space group P-1 (No. 2), 16 atoms in the conventional cell
Cell: a = 5.730 Å, b = 5.914 Å, c = 5.978 Å, α = 116.86 °, β = 117.40 °, γ = 92.67 °
Li ×1 at 0.0000 0.0000 0.5000; neighbours 6 O at 2.07–2.19 Å
Li ×1 at 0.5000 0.0000 0.5000; neighbours 6 O at 2.07–2.28 Å
Li ×1 at 0.0000 0.5000 0.0000; neighbours 6 O at 2.07–2.48 Å
Nb ×1 at 0.5000 0.0000 0.0000; neighbours 6 O at 1.98–2.01 Å
Cu ×1 at 0.0000 0.0000 0.0000; neighbours 4 O at 1.93–2.00 Å
Cu ×1 at 0.5000 0.5000 0.5000; neighbours 6 O at 1.93–2.42 Å
Cu ×1 at 0.0000 0.5000 0.5000; neighbours 6 O at 1.98–2.42 Å
Cu ×1 at 0.5000 0.5000 0.0000; neighbours 6 O at 1.96–2.30 Å
O ×2 at 0.7196 0.2385 0.4470; neighbours 2 Cu at 1.98–2.04 Å, 1 Nb at 2.01 Å, 3 Li at 2.07–2.48 Å
O ×2 at 0.2524 0.7947 0.0373; neighbours 3 Cu at 1.93–2.42 Å, 1 Nb at 1.98 Å, 2 Li at 2.07 Å
O ×2 at 0.7578 0.7839 0.0384; neighbours 1 Nb at 2.00 Å, 3 Cu at 2.00–2.42 Å, 2 Li at 2.07–2.23 Å
O ×2 at 0.2773 0.3113 0.5646; neighbours 3 Cu at 1.93–1.98 Å, 2 Li at 2.14–2.28 Å
Volume 151.9 Å³ per formula unit, formation energy -1.637 eV/atom

LiCuNbO4
Space group P4_322 (No. 95), 28 atoms in the conventional cell
Cell: a = 6.264 Å, c = 7.572 Å
Li ×4 at 0.0000 0.2048 0.0000; neighbours 6 O at 2.02–2.32 Å
Nb ×4 at 0.2081 0.5000 0.2500; neighbours 6 O at 1.87–2.16 Å
Cu ×4 at 0.2622 0.2622 0.6250; neighbours 4 O at 1.96 Å
O ×8 at 0.0250 0.2665 0.2732; neighbours 1 Nb at 1.87 Å, 1 Cu at 1.96 Å, 2 Li at 2.02–2.11 Å
O ×8 at 0.2667 0.4614 0.9960; neighbours 1 Cu at 1.96 Å, 2 Nb at 1.97–2.16 Å, 1 Li at 2.32 Å
Volume 74.3 Å³ per formula unit, formation energy -2.144 eV/atom
Same arrangement of atoms: LiCuSbO4

---

## Crystal structures (±0.03 eV per atom)

### Li5Cu5Nb2O12
Space group P1 (No. 1), 24 atoms in the conventional cell
Cell: a = 5.123 Å, b = 5.175 Å, c = 10.005 Å, α = 83.65 °, β = 84.64 °, γ = 65.40 °
Li ×1; neighbours 4 O at 1.91–2.07 Å
Li ×1; neighbours 6 O at 2.07–2.23 Å
Li ×1; neighbours 6 O at 2.02–2.47 Å
Li ×1; neighbours 4 O at 1.95–2.00 Å
Li ×1; neighbours 5 O at 1.98–2.28 Å
Nb ×1; neighbours 6 O at 1.96–2.06 Å, 1 Cu at 2.72 Å
Nb ×1; neighbours 6 O at 1.89–2.16 Å
Cu ×1; neighbours 5 O at 1.91–2.32 Å
Cu ×1; neighbours 4 O at 1.95–1.99 Å
Cu ×1; neighbours 3 O at 1.86–2.20 Å, 1 Nb at 2.72 Å
Cu ×1; neighbours 5 O at 1.94–2.38 Å
Cu ×1; neighbours 5 O at 1.97–2.43 Å
O ×1; neighbours 2 Cu at 1.95–2.43 Å, 1 Nb at 1.96 Å, 3 Li at 2.02–2.28 Å
O ×1; neighbours 1 Cu at 1.94 Å, 1 Nb at 1.96 Å, 3 Li at 1.97–2.04 Å
O ×1; neighbours 1 Nb at 1.95 Å, 1 Li at 1.98 Å, 2 Cu at 2.00 Å
O ×1; neighbours 2 Cu at 1.92 Å, 2 Li at 2.13–2.15 Å, 1 Nb at 2.16 Å
O ×1; neighbours 2 Cu at 1.98–2.02 Å, 1 Nb at 2.06 Å, 3 Li at 2.10–2.47 Å
O ×1; neighbours 2 Li at 1.95–2.07 Å, 2 Cu at 1.97–2.20 Å, 1 Nb at 1.98 Å
O ×1; neighbours 1 Nb at 1.89 Å, 1 Li at 1.91 Å, 2 Cu at 1.95–2.32 Å
O ×1; neighbours 2 Cu at 1.99–2.08 Å, 1 Nb at 2.01 Å, 2 Li at 2.15–2.23 Å
O ×1; neighbours 1 Cu at 1.97 Å, 3 Li at 1.98–2.16 Å, 1 Nb at 1.98 Å
O ×1; neighbours 3 Li at 1.94–2.01 Å, 1 Cu at 1.97 Å, 1 Nb at 2.04 Å
O ×1; neighbours 3 Cu at 1.86–2.38 Å, 1 Nb at 1.93 Å
O ×1; neighbours 2 Cu at 1.96–2.08 Å, 1 Nb at 2.07 Å, 2 Li at 2.08–2.15 Å
Volume 239.4 Å³ per formula unit, formation energy -44.06 eV per formula unit

### Li3CuNb4O12
Space group P1 (No. 1), 20 atoms in the conventional cell
Cell: a = 5.152 Å, b = 5.496 Å, c = 7.531 Å, α = 95.11 °, β = 90.00 °, γ = 90.05 °
Li ×1; neighbours 6 O at 2.03–2.27 Å
Li ×1; neighbours 6 O at 2.02–2.31 Å
Li ×1; neighbours 6 O at 2.04–2.27 Å
Nb ×1; neighbours 6 O at 1.86–2.15 Å
Nb ×1; neighbours 6 O at 1.86–2.16 Å
Nb ×1; neighbours 6 O at 1.86–2.14 Å
Nb ×1; neighbours 6 O at 1.85–2.15 Å
Cu ×1; neighbours 3 O at 2.01 Å
O ×1; neighbours 2 Nb at 1.86–2.15 Å, 2 Li at 2.04–2.27 Å
O ×1; neighbours 2 Nb at 1.90–2.12 Å, 1 Cu at 2.02 Å, 1 Li at 2.20 Å
O ×1; neighbours 2 Nb at 1.86–2.14 Å, 2 Li at 2.04–2.27 Å
O ×1; neighbours 2 Nb at 1.90–2.12 Å, 1 Cu at 2.01 Å, 1 Li at 2.20 Å
O ×1; neighbours 2 Nb at 1.90–2.13 Å, 1 Cu at 2.01 Å, 1 Li at 2.18 Å
O ×1; neighbours 2 Nb at 1.86–2.14 Å, 2 Li at 2.07–2.31 Å
O ×1; neighbours 2 Nb at 1.86–2.15 Å, 1 Li at 2.05 Å
O ×1; neighbours 2 Nb at 1.89–2.09 Å, 2 Li at 2.03–2.23 Å
O ×1; neighbours 2 Nb at 1.88–2.09 Å, 1 Li at 2.02 Å
O ×1; neighbours 2 Nb at 1.86–2.16 Å, 2 Li at 2.07–2.27 Å
O ×1; neighbours 2 Nb at 1.85–2.14 Å, 1 Li at 2.03 Å
O ×1; neighbours 2 Nb at 1.89–2.10 Å, 2 Li at 2.05–2.27 Å
Volume 212.4 Å³ per formula unit, formation energy -52.32 eV per formula unit

### Li5Cu3Nb2O10
Space group P1 (No. 1), 20 atoms in the conventional cell
Cell: a = 5.171 Å, b = 5.515 Å, c = 7.640 Å, α = 102.67 °, β = 104.65 °, γ = 104.33 °
Li ×1; neighbours 5 O at 1.99–2.25 Å
Li ×1; neighbours 5 O at 2.05–2.11 Å
Li ×1; neighbours 5 O at 2.00–2.19 Å
Li ×1; neighbours 6 O at 2.05–2.35 Å
Li ×1; neighbours 5 O at 1.97–2.24 Å
Nb ×1; neighbours 6 O at 1.90–2.24 Å
Nb ×1; neighbours 6 O at 1.90–2.20 Å
Cu ×1; neighbours 4 O at 1.92–2.00 Å
Cu ×1; neighbours 5 O at 2.09–2.33 Å
Cu ×1; neighbours 5 O at 1.97–2.40 Å
O ×1; neighbours 1 Nb at 1.91 Å, 2 Cu at 1.99–2.23 Å, 2 Li at 2.06–2.18 Å
O ×1; neighbours 2 Cu at 1.96–2.15 Å, 1 Nb at 1.97 Å, 2 Li at 2.06–2.09 Å
O ×1; neighbours 2 Nb at 1.90–2.24 Å, 3 Li at 2.06–2.24 Å
O ×1; neighbours 2 Cu at 1.94–2.40 Å, 3 Li at 1.99–2.19 Å, 1 Nb at 2.00 Å
O ×1; neighbours 1 Nb at 1.90 Å, 3 Li at 1.97–2.12 Å, 1 Cu at 2.09 Å
O ×1; neighbours 1 Nb at 1.93 Å, 1 Cu at 1.97 Å, 3 Li at 2.01–2.35 Å
O ×1; neighbours 2 Cu at 1.92–2.33 Å, 3 Li at 1.98–2.05 Å, 1 Nb at 2.10 Å
O ×1; neighbours 2 Nb at 1.95–2.20 Å, 3 Li at 2.00–2.25 Å
O ×1; neighbours 2 Cu at 1.97–2.00 Å, 1 Nb at 2.04 Å, 2 Li at 2.08–2.11 Å
O ×1; neighbours 1 Nb at 1.93 Å, 2 Cu at 2.01–2.10 Å, 2 Li at 2.04–2.31 Å
Volume 194.8 Å³ per formula unit, formation energy -41.45 eV per formula unit